# Crystal structures (calculated, from a machine-learned potential, ±5 kJ/mol per atom)

N2
Space group C2/m (No. 12), 4 atoms in the conventional cell
Cell: a = 5.418 Å, b = 5.075 Å, c = 3.749 Å, β = 123.11 °
N ×4 at 0.1087 0.0000 0.1512; neighbours 1 N at 1.10 Å
Volume 43.2 Å³ per formula unit, formation energy -8 kJ/mol

---

N2
Space group P6_3/mmc (No. 194), 4 atoms in the conventional cell
Cell: a = 3.689 Å, c = 7.542 Å
N ×4 at 0.3333 0.6667 0.3235; neighbours 1 N at 1.11 Å
Volume 44.5 Å³ per formula unit, formation energy -7 kJ/mol

---

N2
Space group P4_2/mnm (No. 136), 4 atoms in the conventional cell
Cell: a = 4.021 Å, c = 5.224 Å
N ×4 at 0.9033 0.9033 0.0000; neighbours 1 N at 1.10 Å
Volume 42.2 Å³ per formula unit, formation energy -8 kJ/mol

---

N2
Space group P4/mbm (No. 127), 8 atoms in the conventional cell
Cell: a = 5.934 Å, c = 4.643 Å
N ×2 at 0.0000 0.5000 0.0000; neighbours 2 N at 1.18 Å
N ×4 at 0.1402 0.3598 0.0000; neighbours 1 N at 1.18 Å
N ×2 at 0.0000 0.0000 0.5000
Volume 40.9 Å³ per formula unit, formation energy 451 kJ/mol

---

N2
Space group C2/m (No. 12), 16 atoms in the conventional cell
Cell: a = 8.362 Å, b = 8.362 Å, c = 4.744 Å, β = 90.29 °
N ×2 at 0.5000 0.5000 0.0000; neighbours 2 N at 1.18 Å
N ×2 at 0.0000 0.5000 0.0000; neighbours 2 N at 1.18 Å
N ×4 at 0.0000 0.1407 0.0000; neighbours 1 N at 1.18 Å
N ×4 at 0.1407 0.5000 0.9983; neighbours 1 N at 1.18 Å
N ×4 at 0.2500 0.2500 0.5000
Volume 41.5 Å³ per formula unit, formation energy 451 kJ/mol

---

NaN3
Space group P-1 (No. 2), 4 atoms in the conventional cell
Cell: a = 3.441 Å, b = 3.485 Å, c = 6.648 Å, α = 102.12 °, β = 91.13 °, γ = 90.04 °
Na ×1 at 0.0000 0.0000 0.0000; neighbours 6 N at 2.45–2.79 Å
N ×1 at 0.5000 0.5000 0.0000; neighbours 4 Na at 2.45 Å
N ×2 at 0.0039 0.0304 0.4233; neighbours 1 N at 1.09 Å, 1 Na at 2.79 Å
Volume 77.9 Å³ per formula unit, formation energy 287 kJ/mol

---

NaN3
Space group C2/m (No. 12), 8 atoms in the conventional cell
Cell: a = 6.217 Å, b = 3.576 Å, c = 5.644 Å, β = 117.62 °
Na ×2 at 0.5000 0.0000 0.0000; neighbours 8 N at 2.46–3.08 Å
N ×2 at 0.5000 0.5000 0.5000; neighbours 2 N at 1.18 Å, 2 Na at 3.08 Å
N ×4 at 0.4550 0.5000 0.2735; neighbours 1 N at 1.18 Å, 3 Na at 2.46–2.52 Å
Volume 55.6 Å³ per formula unit, formation energy 10 kJ/mol

---

NaN
Space group Fm-3m (No. 225), 8 atoms in the conventional cell
Cell: a = 4.954 Å
Na ×4 at 0.0000 0.5000 0.0000; neighbours 6 N at 2.48 Å
N ×4 at 0.5000 0.0000 0.5000; neighbours 6 Na at 2.48 Å
Volume 30.4 Å³ per formula unit, formation energy 252 kJ/mol